# Relaxed crystal structure (calculated, ±0.05 eV/atom)

### Sr2ZnN2
Space group I4/mmm (No. 139), 10 atoms in the conventional cell
Cell: a = 3.830 Å, c = 12.875 Å
Sr ×4 at 0.5000 0.5000 0.1595; neighbours 5 N at 2.55–2.72 Å
Zn ×2 at 0.0000 0.0000 0.0000; neighbours 2 N at 1.84 Å
N ×4 at 0.5000 0.5000 0.3572; neighbours 1 Zn at 1.84 Å, 5 Sr at 2.55–2.72 Å
Volume 94.4 Å³ per formula unit, formation energy -0.646 eV/atom